Relaxed crystal structures (calculated, machine-learned potential, ±1.2 kcal/mol per atom)

### VTl3
Space group I4/mmm (No. 139), 8 atoms in the conventional cell
Cell: a = 4.342 Å, c = 9.551 Å
Tl ×4 at 0.0000 0.5000 0.2500; neighbours 8 Tl at 3.07–3.23 Å, 4 V at 3.23 Å
Tl ×2 at 0.5000 0.5000 0.0000; neighbours 4 V at 3.07 Å, 8 Tl at 3.23 Å
V ×2 at 0.5000 0.5000 0.5000; neighbours 12 Tl at 3.07–3.23 Å
Volume 90.0 Å³ per formula unit, formation energy 36 kcal/mol
Same arrangement of atoms: IrHg3, RhHg3, NaEu3, Sc3Pb

### ZrMnNi
Space group Imma (No. 74), 12 atoms in the conventional cell
Cell: a = 5.036 Å, b = 5.075 Å, c = 7.022 Å
Zr ×4 at 0.0000 0.7500 0.6245; neighbours 6 Ni at 2.92–2.97 Å, 6 Mn at 2.93–2.95 Å, 4 Zr at 3.07 Å
Mn ×4 at 0.0000 0.5000 0.0000; neighbours 4 Ni at 2.51 Å, 2 Mn at 2.54 Å, 6 Zr at 2.93–2.95 Å
Ni ×4 at 0.2500 0.2500 0.7500; neighbours 4 Mn at 2.51 Å, 2 Ni at 2.52 Å, 6 Zr at 2.92–2.97 Å
Volume 44.9 Å³ per formula unit, formation energy −21 kcal/mol

### Zn3Fe4Bi6O24
Space group P-1 (No. 2), 37 atoms in the conventional cell
Cell: a = 6.482 Å, b = 7.732 Å, c = 11.093 Å, α = 104.94 °, β = 97.39 °, γ = 109.33 °
Zn ×1 at 0.5000 0.0000 0.5000; neighbours 4 O at 1.88–2.21 Å
Zn ×2 at 0.4710 0.5134 0.8009; neighbours 4 O at 1.95–2.08 Å
Fe ×2 at 0.2383 0.6285 0.5906; neighbours 6 O at 1.92–2.12 Å
Fe ×2 at 0.9754 0.7728 0.9849; neighbours 6 O at 1.83–2.22 Å
Bi ×2 at 0.8661 0.3312 0.7292; neighbours 6 O at 1.98–2.23 Å
Bi ×2 at 0.8689 0.8116 0.6931; neighbours 6 O at 2.02–2.27 Å
Bi ×2 at 0.3990 0.0929 0.8933; neighbours 6 O at 2.00–2.32 Å
O ×2 at 0.8003 0.0271 0.6353; neighbours 2 Bi at 2.09–2.18 Å, 1 Zn at 2.21 Å
O ×2 at 0.5449 0.2777 0.7926; neighbours 1 Zn at 2.01 Å, 2 Bi at 2.09–2.23 Å
O ×2 at 0.6605 0.2694 0.5506; neighbours 1 Zn at 1.88 Å, 1 Fe at 2.02 Å, 1 Bi at 2.08 Å
O ×2 at 0.9236 0.6261 0.5480; neighbours 2 Fe at 2.00–2.03 Å, 1 Bi at 2.02 Å
O ×2 at 0.3599 0.2957 0.0315; neighbours 1 Zn at 1.96 Å, 1 Bi at 2.00 Å, 1 Fe at 2.03 Å
O ×2 at 0.8252 0.5394 0.3004; neighbours 1 Zn at 1.95 Å, 1 Fe at 1.98 Å, 1 Bi at 2.03 Å
O ×2 at 0.5369 0.6770 0.6785; neighbours 1 Fe at 1.92 Å, 1 Bi at 2.02 Å, 1 Zn at 2.08 Å
O ×2 at 0.9844 0.0109 0.1180; neighbours 2 Fe at 2.02–2.22 Å, 2 Bi at 2.08–2.32 Å
O ×2 at 0.7557 0.1102 0.2855; neighbours 2 Bi at 2.06–2.27 Å, 1 Fe at 2.12 Å
O ×2 at 0.9724 0.6365 0.0974; neighbours 1 Fe at 1.83 Å, 1 Bi at 1.98 Å
O ×2 at 0.8704 0.6137 0.8015; neighbours 1 Fe at 1.98 Å, 2 Bi at 2.11–2.18 Å
O ×2 at 0.6961 0.1134 0.9997; neighbours 1 Fe at 1.98 Å, 2 Bi at 2.06–2.20 Å
Volume 492.7 Å³ per formula unit, formation energy −938 kcal/mol

### CoEu2PtO6
Space group P2_1/c (No. 14), 20 atoms in the conventional cell
Cell: a = 5.345 Å, b = 5.770 Å, c = 9.303 Å, β = 125.03 °
Eu ×4 at 0.7282 0.9258 0.2498; neighbours 9 O at 2.28–3.23 Å
Co ×2 at 0.0000 0.5000 0.5000; neighbours 6 O at 2.02–2.11 Å
Pt ×2 at 0.5000 0.5000 0.0000; neighbours 6 O at 2.01–2.03 Å
O ×4 at 0.8629 0.5420 0.2494; neighbours 1 Pt at 2.01 Å, 1 Co at 2.02 Å, 3 Eu at 2.28–3.23 Å
O ×4 at 0.3763 0.1995 0.0565; neighbours 1 Pt at 2.03 Å, 1 Co at 2.11 Å, 3 Eu at 2.32–2.67 Å
O ×4 at 0.2441 0.6885 0.0543; neighbours 1 Pt at 2.03 Å, 1 Co at 2.11 Å, 3 Eu at 2.31–2.66 Å
Volume 117.5 Å³ per formula unit, formation energy −514 kcal/mol

### MgMn2Ti2O6
Space group R3 (No. 146), 33 atoms in the conventional cell
Cell: a = 5.239 Å, c = 14.839 Å
Mg ×3 at 0.6667 0.3333 0.2732; neighbours 6 O at 2.03–2.36 Å
Ti ×3 at 0.3333 0.6667 0.1429; neighbours 6 O at 2.00–2.14 Å, 2 Mn at 2.58–2.88 Å
Ti ×3 at 0.0000 0.0000 0.1326; neighbours 6 O at 1.99–2.13 Å, 1 Mn at 2.52 Å
Mn ×3 at 0.6667 0.3333 0.0038; neighbours 6 O at 2.08–2.45 Å, 1 Ti at 2.88 Å
Mn ×3 at 0.0000 0.0000 0.3021; neighbours 6 O at 2.12 Å, 2 Ti at 2.52–2.58 Å
O ×9 at 0.3169 0.3390 0.2169; neighbours 2 Ti at 2.00–2.13 Å, 1 Mg at 2.03 Å, 2 Mn at 2.14–2.45 Å
O ×9 at 0.2926 0.9677 0.0549; neighbours 2 Ti at 1.99–2.14 Å, 2 Mn at 2.08–2.12 Å, 1 Mg at 2.36 Å
Volume 117.6 Å³ per formula unit, formation energy −670 kcal/mol

### Sr3Cu2La9Mn10O36
Space group C2 (No. 5), 120 atoms in the conventional cell
Cell: a = 9.377 Å, b = 5.469 Å, c = 26.829 Å, β = 90.98 °
Sr ×4 at 0.6581 0.3288 0.8356; neighbours 12 O at 2.53–3.05 Å
Sr ×2 at 0.5000 0.8286 0.0000; neighbours 12 O at 2.53–2.94 Å
La ×4 at 0.8294 0.8305 0.9181; neighbours 12 O at 2.47–3.00 Å
La ×4 at 0.1769 0.8326 0.3313; neighbours 12 O at 2.43–3.19 Å
La ×2 at 0.5000 0.8442 0.5000; neighbours 12 O at 2.40–3.06 Å
La ×4 at 0.5121 0.8316 0.2469; neighbours 12 O at 2.44–3.07 Å
La ×4 at 0.8381 0.8425 0.4143; neighbours 12 O at 2.43–3.16 Å
Mn ×4 at 0.8230 0.8314 0.7934; neighbours 6 O at 1.91–1.99 Å
Mn ×4 at 0.6647 0.3293 0.9586; neighbours 6 O at 1.92–1.94 Å
Mn ×4 at 0.5065 0.8286 0.1240; neighbours 6 O at 1.94–1.96 Å
Mn ×4 at 0.1669 0.8453 0.4580; neighbours 6 O at 1.85–1.97 Å
Mn ×4 at 0.3466 0.3269 0.2906; neighbours 6 O at 1.87–1.94 Å
Cu ×4 at 0.5079 0.8384 0.3743; neighbours 6 O at 1.96–2.13 Å
O ×4 at 0.8980 0.0631 0.8411; neighbours 2 Mn at 1.92 Å, 2 La at 2.52–2.92 Å, 2 Sr at 2.68–2.76 Å
O ×4 at 0.3289 0.8782 0.9176; neighbours 2 Mn at 1.93 Å, 2 La at 2.47–3.00 Å, 2 Sr at 2.71 Å
O ×4 at 0.5697 0.5861 0.9220; neighbours 2 Mn at 1.92–1.94 Å, 2 Sr at 2.57–2.85 Å, 2 La at 2.65–2.78 Å
O ×4 at 0.4164 0.0646 0.8275; neighbours 2 Mn at 1.92–1.96 Å, 2 La at 2.47–2.96 Å, 2 Sr at 2.69–2.76 Å
O ×4 at 0.2391 0.0647 0.0062; neighbours 2 Mn at 1.94 Å, 2 La at 2.50–2.91 Å, 2 Sr at 2.67–2.77 Å
O ×4 at 0.6562 0.7910 0.8325; neighbours 2 Mn at 1.91–1.95 Å, 2 Sr at 2.53–2.94 Å, 2 La at 2.64–2.80 Å
O ×4 at 0.5912 0.0878 0.9124; neighbours 2 Mn at 1.93 Å, 2 Sr at 2.53–2.89 Å, 2 La at 2.64–2.80 Å
O ×2 at 0.5000 0.2905 0.0000; neighbours 2 Mn at 1.93 Å, 2 Sr at 2.53–2.94 Å, 2 La at 2.71 Å
O ×4 at 0.5137 0.3845 0.2508; neighbours 2 Mn at 1.94–1.97 Å, 3 La at 2.45–3.03 Å, 1 Sr at 2.82 Å
O ×4 at 0.7497 0.0974 0.2580; neighbours 2 Mn at 1.94–1.99 Å, 3 La at 2.46–2.79 Å, 1 Sr at 3.05 Å
O ×4 at 0.9192 0.0501 0.3397; neighbours 1 Mn at 1.91 Å, 1 Cu at 2.00 Å, 4 La at 2.43–3.07 Å
O ×4 at 0.3262 0.8971 0.4195; neighbours 1 Mn at 1.85 Å, 1 Cu at 2.13 Å, 4 La at 2.44–3.04 Å
O ×4 at 0.2699 0.0990 0.2434; neighbours 2 Mn at 1.91–1.96 Å, 1 Sr at 2.57 Å, 3 La at 2.70–2.92 Å
O ×4 at 0.5754 0.6174 0.4283; neighbours 1 Mn at 1.89 Å, 1 Cu at 1.98 Å, 4 La at 2.40–3.19 Å
O ×4 at 0.4440 0.0605 0.3211; neighbours 1 Mn at 1.90 Å, 1 Cu at 1.96 Å, 4 La at 2.44–3.12 Å
O ×4 at 0.2418 0.0593 0.5107; neighbours 2 Mn at 1.96 Å, 4 La at 2.46–3.16 Å
O ×4 at 0.6920 0.7756 0.3323; neighbours 1 Mn at 1.87 Å, 1 Cu at 2.11 Å, 4 La at 2.43–3.05 Å
O ×4 at 0.5926 0.1329 0.4086; neighbours 1 Mn at 1.89 Å, 1 Cu at 2.01 Å, 4 La at 2.48–3.06 Å
O ×2 at 0.5000 0.2879 0.5000; neighbours 2 Mn at 1.97 Å, 4 La at 2.43–3.04 Å
Volume 687.9 Å³ per formula unit, formation energy −3875 kcal/mol